Crystal structure (computed, machine-learned potential, ±0.07 eV per atom)

### MgAc2
Space group I4/mmm (No. 139), 6 atoms in the conventional cell
Cell: a = 4.064 Å, c = 13.603 Å
Ac ×4 at 0.0000 0.0000 0.8497; neighbours 4 Mg at 3.53 Å, 9 Ac at 3.95–4.09 Å
Mg ×2 at 0.5000 0.5000 0.0000; neighbours 8 Ac at 3.53 Å
Volume 112.3 Å³ per formula unit, formation energy -0.19 eV per formula unit
Same arrangement of atoms: MgPr2, MgY2, MgSm2, Sr2Mg


Crystal structures (±0.03 eV/atom)

### NaSc3NbP3S3O24
Space group P1 (No. 1), 105 atoms in the conventional cell
Cell: a = 8.661 Å, b = 8.680 Å, c = 22.438 Å, α = 89.93 °, β = 89.94 °, γ = 60.20 °
Na: neighbours 6 O at 2.32–2.82 Å
Sc: neighbours 6 O at 1.96–2.19 Å
Nb: neighbours 6 O at 1.84–2.12 Å
P: neighbours 4 O at 1.49–1.63 Å
S: neighbours 4 O at 1.44–1.51 Å
O: neighbours 0 to 1 S at 1.44–1.51 Å, 0 to 1 Sc at 1.96–2.19 Å, 0 to 1 P at 1.49–1.63 Å, 0 to 1 Nb at 1.84–2.12 Å, 0 to 1 Na at 2.32–2.82 Å
Volume 488.0 Å³ per formula unit, formation energy -2.612 eV/atom

### Li2FeZrP3O12
Space group P2_1/c (No. 14), 76 atoms in the conventional cell
Cell: a = 9.052 Å, b = 9.995 Å, c = 13.440 Å, β = 124.82 °
Li ×4 at 0.0936 0.8593 0.0093; neighbours 4 O at 1.90–2.11 Å
Li ×4 at 0.1335 0.6033 0.8832; neighbours 4 O at 1.84–2.43 Å
Zr ×4 at 0.3412 0.0604 0.1972; neighbours 6 O at 1.99–2.20 Å
Fe ×4 at 0.7722 0.5681 0.6068; neighbours 4 O at 1.83–1.95 Å
P ×4 at 0.5576 0.2415 0.4655; neighbours 4 O at 1.49–1.61 Å
P ×4 at 0.5815 0.1871 0.6944; neighbours 4 O at 1.50–1.58 Å
P ×4 at 0.0490 0.1488 0.2593; neighbours 4 O at 1.49–1.57 Å
O ×4 at 0.5313 0.6240 0.5477; neighbours 1 P at 1.52 Å, 1 Fe at 1.93 Å
O ×4 at 0.4234 0.8376 0.4238; neighbours 2 P at 1.58–1.61 Å, 1 Li at 2.43 Å
O ×4 at 0.4642 0.6693 0.3043; neighbours 1 P at 1.50 Å, 1 Zr at 2.08 Å
O ×4 at 0.8995 0.8730 0.8333; neighbours 1 P at 1.57 Å, 1 Li at 1.99 Å, 1 Zr at 2.08 Å
O ×4 at 0.4338 0.1575 0.3556; neighbours 1 P at 1.50 Å, 1 Zr at 2.03 Å
O ×4 at 0.7443 0.2447 0.4962; neighbours 1 P at 1.49 Å, 2 Li at 1.90–1.95 Å
O ×4 at 0.4549 0.4139 0.1943; neighbours 1 P at 1.53 Å, 1 Zr at 2.15 Å
O ×4 at 0.8342 0.9225 0.6234; neighbours 1 P at 1.49 Å, 1 Li at 1.84 Å
O ×4 at 0.0541 0.1957 0.7736; neighbours 1 P at 1.56 Å, 1 Fe at 1.95 Å, 1 Li at 2.02 Å
O ×4 at 0.7657 0.3639 0.3003; neighbours 1 P at 1.54 Å, 1 Li at 2.11 Å, 1 Zr at 2.20 Å
O ×4 at 0.8533 0.4050 0.6933; neighbours 1 P at 1.56 Å, 1 Fe at 1.89 Å
O ×4 at 0.2010 0.0494 0.0177; neighbours 1 Fe at 1.83 Å, 1 Zr at 1.99 Å, 1 Li at 2.11 Å
Volume 249.5 Å³ per formula unit, formation energy -2.564 eV/atom

### MnSe2O5
Space group C2/c (No. 15), 32 atoms in the conventional cell
Cell: a = 7.946 Å, b = 10.912 Å, c = 5.808 Å, β = 118.79 °
Mn ×4 at 0.0000 0.0822 0.7500; neighbours 6 O at 2.15–2.20 Å
Se ×8 at 0.8540 0.3576 0.8831; neighbours 3 O at 1.65–1.81 Å
O ×4 at 0.0000 0.4195 0.7500; neighbours 2 Se at 1.81 Å
O ×8 at 0.8085 0.2148 0.7743; neighbours 1 Se at 1.65 Å, 1 Mn at 2.15 Å
O ×8 at 0.6554 0.5658 0.1761; neighbours 1 Se at 1.68 Å, 2 Mn at 2.18–2.20 Å
Volume 110.3 Å³ per formula unit, formation energy -1.263 eV/atom

### PdAlO3
Space group C2/c (No. 15), 20 atoms in the conventional cell
Cell: a = 3.188 Å, b = 5.329 Å, c = 11.930 Å, β = 92.73 °
Al ×4 at 0.5000 0.8164 0.7500; neighbours 5 O at 1.80–1.91 Å
Pd ×4 at 0.0000 0.0000 0.5000; neighbours 6 O at 2.03–2.25 Å
O ×8 at 0.4708 0.8220 0.5897; neighbours 1 Al at 1.91 Å, 3 Pd at 2.03–2.25 Å
O ×4 at 0.5000 0.4788 0.7500; neighbours 3 Al at 1.80 Å
Volume 50.6 Å³ per formula unit, formation energy -1.822 eV/atom